## Crystal structure (computed, machine-learned potential, ±0.05 eV/atom)

Mg2NdY
Space group Fm-3m (No. 225), 16 atoms in the conventional cell
Cell: a = 7.642 Å
Nd ×4; neighbours 8 Mg at 3.31 Å, 6 Y at 3.82 Å
Y ×4; neighbours 8 Mg at 3.31 Å, 6 Nd at 3.82 Å
Mg ×8; neighbours 4 Y at 3.31 Å, 4 Nd at 3.31 Å
Volume 111.6 Å³ per formula unit, formation energy -0.119 eV/atom
Same arrangement of atoms: YbCeHg2, YbSmCd2, LaPrHg2, SmDyHg2